# Z10Se14O, Z = La, Ce, Pr and Nd, space group I4_1/acd (No. 142) (computed, from a machine-learned potential, ±0.03 eV per atom)

| compound | a (Å) | c (Å) | volume per formula unit (Å³) | formation energy from the elements (eV per formula unit) |
| --- | --- | --- | --- | --- |
| La10Se14O | 15.845 | 20.938 | 657.1 | -60.60 |
| Ce10Se14O | 15.667 | 20.702 | 635.2 | -59.38 |
| Pr10Se14O | 15.555 | 20.557 | 621.7 | -58.44 |
| Nd10Se14O | 15.479 | 20.448 | 612.4 | -58.17 |